Crystal structures (calculated, machine-learned potential, ±5 kJ/mol per atom)

### GdRhO3
Space group R3 (No. 146), 15 atoms in the conventional cell
Cell: a = 5.302 Å, c = 7.548 Å
Gd ×3 at 0.3333 0.6667 0.5939; neighbours 9 O at 2.36–3.13 Å
Rh ×3 at 0.3333 0.6667 0.1756; neighbours 6 O at 2.02 Å
O ×9 at 0.5813 0.5664 0.0214; neighbours 2 Rh at 2.02 Å, 3 Gd at 2.36–3.13 Å
Volume 61.2 Å³ per formula unit, formation energy -1027 kJ/mol
Same arrangement of atoms: HoRhO3, TlNiO3, TlCuO3, DyRhO3

---

### La4Mo2O11
Space group P4_2/n (No. 86), 68 atoms in the conventional cell, origin choice 2
Cell: a = 12.949 Å, c = 5.637 Å
La ×8 at 0.6127 0.1967 0.4227; neighbours 9 O at 2.36–3.28 Å
La ×8 at 0.6175 0.6817 0.0041; neighbours 8 O at 2.38–2.62 Å
Mo ×8 at 0.5244 0.0905 0.9235; neighbours 6 O at 1.84–2.20 Å, 1 Mo at 2.58 Å
O ×2 at 0.7500 0.7500 0.7500; neighbours 4 La at 2.40 Å
O ×2 at 0.7500 0.7500 0.2500; neighbours 4 La at 2.38 Å
O ×8 at 0.5850 0.0006 0.1902; neighbours 2 Mo at 1.95–2.06 Å, 2 La at 2.62–2.88 Å
O ×8 at 0.5435 0.8403 0.8225; neighbours 1 Mo at 1.90 Å, 3 La at 2.49–2.62 Å
O ×8 at 0.3741 0.9531 0.2817; neighbours 1 Mo at 1.84 Å, 3 La at 2.56–2.71 Å
O ×8 at 0.1479 0.7023 0.0003; neighbours 1 Mo at 2.20 Å, 4 La at 2.36–3.28 Å
O ×8 at 0.0299 0.3065 0.7025; neighbours 1 Mo at 1.96 Å, 3 La at 2.43–2.58 Å
Volume 236.3 Å³ per formula unit, formation energy -5217 kJ/mol
Same arrangement of atoms: Nd4Re2O11

---

### Dy4CrGe8
Space group Pmm2 (No. 25), 13 atoms in the conventional cell
Cell: a = 3.957 Å, b = 4.097 Å, c = 16.125 Å
Dy ×1 at 0.0000 0.0000 0.4039; neighbours 10 Ge at 2.92–3.23 Å, 1 Cr at 3.53 Å, 6 Dy at 3.81–4.10 Å
Dy ×1 at 0.0000 0.5000 0.8886; neighbours 10 Ge at 2.94–3.11 Å, 6 Dy at 3.95–4.10 Å
Dy ×1 at 0.5000 0.5000 0.1008; neighbours 10 Ge at 3.04–3.43 Å, 4 Cr at 3.15 Å, 6 Dy at 3.95–4.10 Å
Dy ×1 at 0.5000 0.0000 0.6057; neighbours 10 Ge at 2.95–3.18 Å, 6 Dy at 3.81–4.10 Å
Cr ×1 at 0.0000 0.0000 0.1847; neighbours 5 Ge at 2.42–2.46 Å, 5 Dy at 3.15–3.53 Å
Ge ×1 at 0.0000 0.5000 0.2693; neighbours 2 Cr at 2.46 Å, 4 Ge at 2.85 Å, 4 Dy at 2.98–3.36 Å
Ge ×1 at 0.0000 0.0000 0.7502; neighbours 4 Ge at 2.85 Å, 4 Dy at 3.03–3.06 Å
Ge ×1 at 0.5000 0.0000 0.2711; neighbours 2 Cr at 2.42 Å, 4 Ge at 2.85 Å, 4 Dy at 2.92–3.43 Å
Ge ×1 at 0.5000 0.5000 0.7439; neighbours 4 Ge at 2.85 Å, 4 Dy at 3.03–3.06 Å
Ge ×1 at 0.0000 0.0000 0.0341; neighbours 1 Cr at 2.43 Å, 2 Ge at 2.56 Å, 6 Dy at 3.04–3.11 Å
Ge ×1 at 0.0000 0.5000 0.5587; neighbours 2 Ge at 2.59 Å, 6 Dy at 2.95–3.23 Å
Ge ×1 at 0.5000 0.5000 0.4552; neighbours 2 Ge at 2.59 Å, 6 Dy at 2.97–3.18 Å
Ge ×1 at 0.5000 0.0000 0.9332; neighbours 2 Ge at 2.56 Å, 6 Dy at 2.94–3.39 Å
Volume 261.4 Å³ per formula unit, formation energy -748 kJ/mol

---

### ZnTiP2O7
Space group P-1 (No. 2), 22 atoms in the conventional cell
Cell: a = 6.274 Å, b = 6.438 Å, c = 6.624 Å, α = 67.43 °, β = 79.15 °, γ = 82.33 °
Ti ×2 at 0.6549 0.1028 0.7578; neighbours 6 O at 2.13–2.30 Å
Zn ×2 at 0.9379 0.2752 0.2129; neighbours 5 O at 2.04–2.15 Å
P ×2 at 0.1509 0.2120 0.7669; neighbours 4 O at 1.50–1.58 Å
P ×2 at 0.5920 0.6393 0.6796; neighbours 4 O at 1.48–1.62 Å
O ×2 at 0.7290 0.6176 0.4544; neighbours 2 P at 1.58–1.62 Å
O ×2 at 0.0056 0.0796 0.7066; neighbours 1 P at 1.52 Å, 1 Zn at 2.13 Å, 1 Ti at 2.16 Å
O ×2 at 0.6271 0.2356 0.3870; neighbours 1 P at 1.55 Å, 1 Zn at 2.06 Å, 1 Ti at 2.30 Å
O ×2 at 0.4260 0.5988 0.1686; neighbours 1 P at 1.48 Å, 1 Ti at 2.13 Å
O ×2 at 0.9709 0.6293 0.1213; neighbours 1 P at 1.53 Å, 2 Zn at 2.04–2.15 Å
O ×2 at 0.6829 0.9497 0.1040; neighbours 1 P at 1.50 Å, 2 Ti at 2.15 Å
O ×2 at 0.2677 0.2215 0.2630; neighbours 1 P at 1.52 Å, 1 Zn at 2.12 Å, 1 Ti at 2.13 Å
Volume 121.0 Å³ per formula unit, formation energy -2581 kJ/mol